## Crystal structures (computed, ±0.05 eV/atom)

### NaCu3Ti3NbO12
Space group R-3 (No. 148), 60 atoms in the conventional cell
Cell: a = 10.467 Å, c = 6.388 Å
Na ×3 at 0.0000 0.0000 0.0000; neighbours 12 O at 2.63 Å
Ti ×9 at 0.1667 0.3333 0.8333; neighbours 6 O at 1.96 Å
Nb ×3 at 0.0000 0.0000 0.5000; neighbours 6 O at 1.97 Å
Cu ×9 at 0.5000 0.5000 0.0000; neighbours 4 O at 1.96 Å
O ×18 at 0.4013 0.1098 0.4165; neighbours 2 Ti at 1.96 Å, 1 Cu at 1.96 Å, 1 Na at 2.64 Å
O ×18 at 0.5220 0.3513 0.6573; neighbours 1 Cu at 1.96 Å, 1 Ti at 1.96 Å, 1 Nb at 1.97 Å, 1 Na at 2.63 Å
Volume 202.0 Å³ per formula unit, formation energy -2.397 eV/atom
Same arrangement of atoms: CaCu3Mn3RuO12, CaCu3MnRu3O12, Cu3NdFeTi3O12

### Mg3La
Space group Pm-3m (No. 221), 4 atoms in the conventional cell
Cell: a = 4.807 Å
La ×1 at 0.5000 0.5000 0.5000; neighbours 12 Mg at 3.40 Å, 6 La at 4.81 Å
Mg ×3 at 0.0000 0.5000 0.0000; neighbours 4 La at 3.40 Å, 8 Mg at 3.40 Å
Volume 111.1 Å³ per formula unit, formation energy -0.075 eV/atom
Same arrangement of atoms: LaNd3, YbAl3, NbZn3, NbNi3

### IrH10C2Cl3O3
Space group P-1 (No. 2), 38 atoms in the conventional cell
Cell: a = 7.124 Å, b = 7.403 Å, c = 8.563 Å, α = 74.31 °, β = 74.98 °, γ = 89.42 °
H ×2 at 0.9947 0.3686 0.2598; neighbours 1 O at 0.99 Å
H ×2 at 0.6576 0.2482 0.3024; neighbours 1 O at 0.99 Å
H ×2 at 0.7462 0.3787 0.4845; neighbours 1 O at 0.97 Å
H ×2 at 0.8126 0.1732 0.5133; neighbours 1 O at 0.97 Å
H ×2 at 0.0820 0.6685 0.2733; neighbours 1 C at 1.09 Å
H ×2 at 0.1587 0.7276 0.0492; neighbours 1 C at 1.08 Å
H ×2 at 0.9093 0.6615 0.1557; neighbours 1 C at 1.09 Å
H ×2 at 0.5456 0.9369 0.3141; neighbours 1 C at 1.09 Å
H ×2 at 0.6249 0.0173 0.0902; neighbours 1 C at 1.09 Å
H ×2 at 0.7962 0.0076 0.2118; neighbours 1 C at 1.09 Å
Ir ×2 at 0.3576 0.3406 0.1854; neighbours 2 O at 2.05 Å, 4 Cl at 2.32–2.38 Å
C ×2 at 0.0590 0.6402 0.1613; neighbours 3 H at 1.08 Å, 1 O at 1.44 Å
C ×2 at 0.6466 0.0326 0.2070; neighbours 3 H at 1.09 Å, 1 O at 1.44 Å
Cl ×2 at 0.1841 0.0531 0.2475; neighbours 1 Ir at 2.33 Å
Cl ×2 at 0.2736 0.3367 0.4666; neighbours 1 Ir at 2.32 Å
Cl ×2 at 0.5379 0.6337 0.1073; neighbours 2 Ir at 2.37 Å
O ×2 at 0.0948 0.4473 0.1636; neighbours 1 H at 0.99 Å, 1 C at 1.44 Å, 1 Ir at 2.06 Å
O ×2 at 0.6157 0.2255 0.2076; neighbours 1 H at 0.99 Å, 1 C at 1.44 Å, 1 Ir at 2.05 Å
O ×2 at 0.7889 0.2816 0.4281; neighbours 2 H at 0.97 Å
Volume 209.5 Å³ per formula unit, formation energy -0.650 eV/atom